## Crystal structures (computed, from a machine-learned potential, ±0.03 eV per atom)

KSO6
Space group C2/c (No. 15), 64 atoms in the conventional cell
Cell: a = 19.773 Å, b = 7.520 Å, c = 7.527 Å, β = 93.32 °
K ×8 at 0.1843 0.1338 0.8738; neighbours 11 O at 2.73–3.40 Å
S ×8 at 0.1609 0.6298 0.8391; neighbours 4 O at 1.42–1.75 Å
O ×8 at 0.1495 0.7283 0.0457; neighbours 1 O at 1.31 Å, 1 S at 1.75 Å, 2 K at 2.73–3.40 Å
O ×8 at 0.1104 0.8696 0.0323; neighbours 1 O at 1.31 Å, 2 K at 2.78–2.88 Å
O ×8 at 0.0957 0.5661 0.7813; neighbours 1 S at 1.42 Å
O ×8 at 0.1881 0.7747 0.7395; neighbours 1 S at 1.44 Å, 3 K at 2.83–2.91 Å
O ×8 at 0.0449 0.2636 0.9431; neighbours 1 K at 3.00 Å
O ×8 at 0.2107 0.5003 0.9008; neighbours 1 S at 1.44 Å, 3 K at 2.79–3.18 Å
Volume 139.7 Å³ per formula unit, formation energy -6.35 eV per formula unit

K2SO4
Space group Cmcm (No. 63), 28 atoms in the conventional cell
Cell: a = 5.848 Å, b = 9.821 Å, c = 7.823 Å
K ×4 at 0.0000 0.8094 0.7500; neighbours 10 O at 2.75–3.24 Å
K ×4 at 0.5000 0.0000 0.0000; neighbours 6 O at 2.68 Å
S ×4 at 0.0000 0.1519 0.7500; neighbours 4 O at 1.47 Å
O ×8 at 0.0000 0.2384 0.5965; neighbours 1 S at 1.47 Å, 4 K at 2.68–3.24 Å
O ×8 at 0.2060 0.0640 0.7500; neighbours 1 S at 1.48 Å, 4 K at 2.68–2.96 Å
Volume 112.3 Å³ per formula unit, formation energy -14.87 eV per formula unit

K3S2O8
Space group C2/c (No. 15), 52 atoms in the conventional cell
Cell: a = 14.219 Å, b = 5.668 Å, c = 9.652 Å, β = 103.26 °
K ×4 at 0.5000 0.7639 0.2500; neighbours 10 O at 2.71–3.01 Å
K ×8 at 0.8108 0.7797 0.3471; neighbours 10 O at 2.75–3.47 Å
S ×8 at 0.8876 0.7087 0.0325; neighbours 4 O at 1.46–1.54 Å
O ×8 at 0.6517 0.7695 0.1206; neighbours 1 S at 1.46 Å, 4 K at 2.73–2.94 Å
O ×8 at 0.8450 0.5095 0.0918; neighbours 1 S at 1.46 Å, 4 K at 2.75–3.03 Å
O ×8 at 0.8797 0.9288 0.1079; neighbours 1 S at 1.46 Å, 4 K at 2.71–3.47 Å
O ×8 at 0.9970 0.6660 0.0578; neighbours 1 S at 1.54 Å, 3 K at 2.75–3.01 Å
Volume 189.3 Å³ per formula unit, formation energy -24.44 eV per formula unit

KSO2
Space group Pnma (No. 62), 16 atoms in the conventional cell
Cell: a = 7.353 Å, b = 6.144 Å, c = 6.878 Å
K ×4 at 0.6533 0.2500 0.1291; neighbours 6 O at 2.72–2.83 Å
S ×4 at 0.5813 0.2500 0.6411; neighbours 2 O at 1.51 Å
O ×8 at 0.6012 0.0477 0.7639; neighbours 1 S at 1.51 Å, 3 K at 2.72–2.83 Å
Volume 77.7 Å³ per formula unit, formation energy -6.13 eV per formula unit